# Crystal structures (calculated, ±5 kJ/mol per atom)

### Na2FeO3
Space group P2_1/c (No. 14), 24 atoms in the conventional cell
Cell: a = 4.703 Å, b = 9.788 Å, c = 6.455 Å, β = 91.66 °
Na ×4 at 0.2593 0.7290 0.6402; neighbours 6 O at 2.35–2.52 Å
Na ×4 at 0.2616 0.4009 0.6171; neighbours 6 O at 2.31–2.50 Å
Fe ×4 at 0.1890 0.0417 0.6555; neighbours 4 O at 1.72–1.96 Å
O ×4 at 0.2159 0.5606 0.9168; neighbours 2 Fe at 1.85–1.96 Å, 3 Na at 2.44–2.52 Å
O ×4 at 0.2488 0.9232 0.8528; neighbours 1 Fe at 1.74 Å, 5 Na at 2.32–2.42 Å
O ×4 at 0.2445 0.1929 0.7852; neighbours 1 Fe at 1.72 Å, 4 Na at 2.31–2.46 Å
Volume 74.3 Å³ per formula unit, formation energy -922 kJ/mol

### Dy5Pd2Bi
Space group I4/mcm (No. 140), 32 atoms in the conventional cell
Cell: a = 7.782 Å, c = 13.336 Å
Dy ×4 at 0.5000 0.5000 0.0000; neighbours 4 Pd at 3.02 Å, 2 Bi at 3.33 Å, 8 Dy at 3.49 Å
Dy ×16 at 0.6552 0.1552 0.1407; neighbours 3 Pd at 2.95–2.96 Å, 2 Bi at 3.28 Å, 11 Dy at 3.42–4.16 Å
Bi ×4 at 0.5000 0.5000 0.2500; neighbours 10 Dy at 3.28–3.33 Å
Pd ×8 at 0.6363 0.1363 0.5000; neighbours 8 Dy at 2.95–3.02 Å, 1 Pd at 3.00 Å
Volume 201.9 Å³ per formula unit, formation energy -598 kJ/mol

### BaCo4YO8
Space group P2_1 (No. 4), 112 atoms in the conventional cell
Cell: a = 10.793 Å, b = 10.111 Å, c = 12.736 Å, β = 90.18 °
Ba ×2 at 0.5767 0.4725 0.1245; neighbours 11 O at 2.68–3.30 Å
Ba ×2 at 0.9342 0.0032 0.6013; neighbours 10 O at 2.57–3.51 Å
Ba ×2 at 0.4197 0.0038 0.3992; neighbours 10 O at 2.54–3.60 Å
Ba ×2 at 0.0718 0.4674 0.8738; neighbours 11 O at 2.69–3.44 Å
Y ×2 at 0.9417 0.5759 0.1238; neighbours 7 O at 2.24–2.41 Å
Y ×2 at 0.4399 0.5768 0.8754; neighbours 7 O at 2.23–2.41 Å
Y ×2 at 0.4028 0.6146 0.3544; neighbours 7 O at 2.25–2.47 Å
Y ×2 at 0.0970 0.1169 0.3572; neighbours 7 O at 2.26–2.46 Å
Co ×2 at 0.1646 0.7937 0.7581; neighbours 4 O at 1.81–1.92 Å
Co ×2 at 0.3419 0.2890 0.2663; neighbours 4 O at 1.80–1.90 Å
Co ×2 at 0.8186 0.2664 0.0185; neighbours 4 O at 1.81–1.88 Å
Co ×2 at 0.0824 0.3000 0.6188; neighbours 4 O at 1.92–2.00 Å
Co ×2 at 0.6524 0.8111 0.4864; neighbours 4 O at 1.82–1.90 Å
Co ×2 at 0.1538 0.8079 0.5114; neighbours 4 O at 1.89–1.95 Å
Co ×2 at 0.9029 0.7873 0.8707; neighbours 6 O at 1.90–2.01 Å
Co ×2 at 0.2469 0.5363 0.1279; neighbours 6 O at 1.88–1.98 Å
Co ×2 at 0.5975 0.2880 0.8718; neighbours 6 O at 1.89–2.01 Å
Co ×2 at 0.3203 0.2669 0.9835; neighbours 4 O at 1.81–1.88 Å
Co ×2 at 0.4188 0.7977 0.6188; neighbours 4 O at 1.92–1.98 Å
Co ×2 at 0.1582 0.7850 0.2694; neighbours 4 O at 1.81–1.88 Å
Co ×2 at 0.2538 0.0355 0.1305; neighbours 6 O at 1.89–1.98 Å
Co ×2 at 0.2572 0.0455 0.6265; neighbours 4 O at 1.92–1.99 Å
Co ×2 at 0.6645 0.7932 0.2388; neighbours 4 O at 1.81–1.94 Å
Co ×2 at 0.7568 0.0463 0.3699; neighbours 4 O at 1.91–1.97 Å
O ×2 at 0.0037 0.2187 0.7401; neighbours 2 Co at 1.88–1.95 Å, 1 Y at 2.33 Å, 2 Ba at 2.90–3.12 Å
O ×2 at 0.9255 0.9899 0.3805; neighbours 2 Co at 1.91 Å, 1 Y at 2.27 Å, 2 Ba at 2.82–3.25 Å
O ×2 at 0.3945 0.9528 0.2047; neighbours 2 Co at 1.93–1.97 Å, 1 Y at 2.41 Å, 1 Ba at 2.54 Å
O ×2 at 0.7414 0.7419 0.3703; neighbours 4 Co at 1.90–2.00 Å
O ×2 at 0.9612 0.3648 0.0527; neighbours 2 Co at 1.88–1.93 Å, 1 Y at 2.33 Å, 1 Ba at 2.78 Å
O ×2 at 0.9818 0.2080 0.2272; neighbours 2 Co at 1.81–1.94 Å, 1 Y at 2.26 Å, 1 Ba at 2.81 Å
O ×2 at 0.5384 0.8653 0.0516; neighbours 2 Co at 1.88–1.93 Å, 1 Y at 2.34 Å, 1 Ba at 2.78 Å
O ×2 at 0.3616 0.4598 0.2281; neighbours 2 Co at 1.81–1.94 Å, 1 Y at 2.29 Å, 1 Ba at 2.68 Å
O ×2 at 0.2156 0.3810 0.0478; neighbours 3 Co at 1.81–1.90 Å, 1 Ba at 2.84 Å
O ×2 at 0.4831 0.2095 0.7720; neighbours 2 Co at 1.81–1.94 Å, 1 Y at 2.25 Å, 1 Ba at 2.81 Å
O ×2 at 0.2461 0.7398 0.6318; neighbours 4 Co at 1.92–1.96 Å
O ×2 at 0.1087 0.4545 0.2045; neighbours 2 Co at 1.95–1.97 Å, 1 Y at 2.41 Å, 1 Ba at 2.57 Å
O ×2 at 0.5004 0.7112 0.7353; neighbours 2 Co at 1.88–1.93 Å, 1 Y at 2.34 Å, 2 Ba at 2.84–3.30 Å
O ×2 at 0.1763 0.9955 0.4953; neighbours 2 Co at 1.92–1.95 Å, 1 Y at 2.31 Å, 2 Ba at 2.90–2.95 Å
O ×2 at 0.5739 0.4876 0.3775; neighbours 2 Co at 1.92 Å, 1 Y at 2.27 Å, 2 Ba at 2.85–3.23 Å
O ×2 at 0.2742 0.7302 0.8603; neighbours 2 Co at 1.87 Å, 1 Y at 2.37 Å, 2 Ba at 2.94–3.44 Å
O ×2 at 0.6856 0.9717 0.2427; neighbours 2 Co at 1.82–1.94 Å, 1 Y at 2.28 Å, 2 Ba at 3.01–3.51 Å
O ×2 at 0.7796 0.6929 0.7936; neighbours 3 Co at 1.80–1.91 Å, 1 Y at 2.46 Å
O ×2 at 0.5122 0.2542 0.5210; neighbours 2 Co at 1.87–1.98 Å, 1 Y at 2.31 Å, 2 Ba at 2.82–3.13 Å
O ×2 at 0.7775 0.2171 0.6040; neighbours 2 Co at 1.88 Å, 1 Y at 2.27 Å, 2 Ba at 2.75–3.60 Å
O ×2 at 0.8766 0.1209 0.9525; neighbours 2 Co at 1.81–1.88 Å, 1 Y at 2.24 Å, 1 Ba at 2.76 Å
O ×2 at 0.6170 0.1190 0.9530; neighbours 2 Co at 1.98–2.01 Å, 1 Y at 2.31 Å, 1 Ba at 2.74 Å
O ×2 at 0.8563 0.4580 0.7667; neighbours 2 Co at 1.82–1.94 Å, 1 Y at 2.31 Å, 1 Ba at 2.69 Å
O ×2 at 0.1166 0.1173 0.0496; neighbours 2 Co at 1.98–2.01 Å, 1 Y at 2.33 Å, 1 Ba at 2.72 Å
O ×2 at 0.3768 0.1217 0.0510; neighbours 2 Co at 1.81–1.89 Å, 1 Y at 2.23 Å, 1 Ba at 2.74 Å
O ×2 at 0.2754 0.2373 0.3983; neighbours 2 Co at 1.82–1.90 Å, 1 Y at 2.34 Å, 2 Ba at 2.83–3.51 Å
O ×2 at 0.3398 0.4934 0.5064; neighbours 2 Co at 1.85–1.97 Å, 1 Y at 2.39 Å, 2 Ba at 2.86–3.26 Å
O ×2 at 0.2795 0.6939 0.2031; neighbours 3 Co at 1.81–1.89 Å, 1 Y at 2.47 Å
O ×2 at 0.1694 0.9735 0.7460; neighbours 2 Co at 1.82–1.94 Å, 1 Y at 2.30 Å, 2 Ba at 3.15–3.19 Å
O ×2 at 0.2829 0.8823 0.0490; neighbours 3 Co at 1.82–1.89 Å, 1 Ba at 2.83 Å
O ×2 at 0.2329 0.2151 0.8621; neighbours 2 Co at 1.87 Å, 1 Y at 2.36 Å, 2 Ba at 3.09–3.20 Å
O ×2 at 0.0171 0.2524 0.4812; neighbours 2 Co at 1.93–1.95 Å, 1 Y at 2.26 Å, 2 Ba at 2.80–3.08 Å
Volume 173.7 Å³ per formula unit, formation energy -2656 kJ/mol

* * *

# Crystal structures (±3 kJ/mol per atom)

### Li9Co5Mn2O16
Space group Cm (No. 8), 64 atoms in the conventional cell
Cell: a = 18.793 Å, b = 2.812 Å, c = 9.765 Å, β = 94.62 °
Li ×2 at 0.1306 0.0000 0.1939
Li ×2 at 0.3734 0.5000 0.3186
Li ×2 at 0.1208 0.5000 0.4563
Li ×2 at 0.3832 0.0000 0.5597
Li ×2 at 0.1204 0.0000 0.6791
Li ×2 at 0.3719 0.5000 0.8005
Li ×2 at 0.1297 0.5000 0.9302
Li ×2 at 0.3692 0.0000 0.0616
Li ×2 at 0.0041 0.0000 0.5119
Mn ×2 at 0.0007 0.0000 0.9960
Mn ×2 at 0.4982 0.0000 0.2604
Co ×2 at 0.2498 0.5000 0.1243
Co ×2 at 0.2501 0.0000 0.3750
Co ×2 at 0.2504 0.5000 0.6243
Co ×2 at 0.0003 0.5000 0.7444
Co ×2 at 0.2508 0.0000 0.8742
O ×2 at 0.0553 0.5000 0.0862
O ×2 at 0.3037 0.0000 0.2153
O ×2 at 0.0564 0.0000 0.3305
O ×2 at 0.3042 0.5000 0.4663
O ×2 at 0.0608 0.5000 0.6048
O ×2 at 0.3046 0.0000 0.7165
O ×2 at 0.0556 0.0000 0.8468
O ×2 at 0.3053 0.5000 0.9672
O ×2 at 0.1957 0.5000 0.2822
O ×2 at 0.4397 0.0000 0.3897
O ×2 at 0.1965 0.0000 0.5323
O ×2 at 0.4435 0.5000 0.6670
O ×2 at 0.1974 0.5000 0.7839
O ×2 at 0.4442 0.0000 0.9138
O ×2 at 0.1955 0.0000 0.0320
O ×2 at 0.4452 0.5000 0.1549
Volume 257.1 Å³ per formula unit, formation energy -5813 kJ/mol

---

### Ba4Cu5Y2FeO14
Space group Cmmm (No. 65), 52 atoms in the conventional cell
Cell: a = 7.712 Å, b = 23.326 Å, c = 3.815 Å
Ba ×8 at 0.7477 0.0939 0.5000
Y ×4 at 0.7500 0.2500 0.5000
Fe ×2 at 0.5000 0.5000 0.0000
Cu ×4 at 0.5000 0.1789 0.0000
Cu ×4 at 0.0000 0.1794 0.0000
Cu ×2 at 0.5000 0.0000 0.0000
O ×4 at 0.5000 0.0795 0.0000
O ×4 at 0.0000 0.0777 0.0000
O ×4 at 0.5000 0.1893 0.5000
O ×4 at 0.0000 0.1890 0.5000
O ×8 at 0.7501 0.1892 0.0000
O ×4 at 0.7539 0.0000 0.0000
Volume 343.1 Å³ per formula unit, formation energy -5517 kJ/mol